Crystal structures of Li3Mn2O5 (calculated, from a machine-learned potential, ±1.5 kcal/mol)

1) C2/m, 85.4 Å³ per formula unit, energy above the lowest 5.5 kcal/mol
   Li: 6 O at 1.96–2.27 Å
   Mn: 6 O at 1.78–2.20 Å, 2 Mn at 2.82 Å
   O: 1 to 3 Mn at 1.78–2.20 Å, 3 to 5 Li at 1.96–2.27 Å

2) P-1, 85.0 Å³ per formula unit, energy above the lowest 0.0 kcal/mol
   Li: 6 O at 2.01–2.38 Å
   Mn: 6 O at 1.89–2.18 Å, 0 to 1 Mn at 2.79 Å
   O: 2 to 3 Mn at 1.89–2.18 Å, 3 to 4 Li at 2.01–2.38 Å

3) C2/m, 85.6 Å³ per formula unit, energy above the lowest 4.0 kcal/mol
   Li: 6 O at 1.99–2.36 Å
   Mn: 6 O at 1.76–2.28 Å, 2 Mn at 2.81 Å
   O: 1 to 3 Mn at 1.76–2.28 Å, 3 to 5 Li at 1.99–2.36 Å

4) P-1, 85.2 Å³ per formula unit, energy above the lowest 6.9 kcal/mol
   Li: 6 O at 1.98–2.35 Å
   Mn: 6 O at 1.77–2.22 Å, 0 to 1 Mn at 2.81 Å
   O: 1 to 3 Mn at 1.77–2.22 Å, 3 to 5 Li at 1.98–2.35 Å

5) C2/m, 84.9 Å³ per formula unit, energy above the lowest 0.2 kcal/mol
   Li: 6 O at 2.00–2.32 Å
   Mn: 6 O at 1.90–2.16 Å, 0 to 1 Mn at 2.79 Å
   O: 2 to 3 Mn at 1.90–2.16 Å, 3 to 4 Li at 2.00–2.32 Å

6) C2/m, 85.8 Å³ per formula unit, energy above the lowest 4.9 kcal/mol
   Li: 5 to 6 O at 2.00–2.45 Å
   Mn: 6 O at 1.76–2.25 Å, 2 Mn at 2.81 Å
   O: 1 to 3 Mn at 1.76–2.25 Å, 2 to 5 Li at 2.00–2.45 Å

7) C2/m, 85.3 Å³ per formula unit, energy above the lowest 5.4 kcal/mol
   Li: 6 O at 1.98–2.24 Å
   Mn: 6 O at 1.77–2.23 Å, 2 Mn at 2.82 Å
   O: 1 to 3 Mn at 1.77–2.23 Å, 3 to 5 Li at 1.98–2.24 Å

8) P-1, 85.1 Å³ per formula unit, energy above the lowest 1.7 kcal/mol
   Li: 6 O at 1.99–2.34 Å
   Mn: 6 O at 1.85–2.21 Å, 1 to 2 Mn at 2.79–2.82 Å
   O: 2 to 3 Mn at 1.85–2.21 Å, 3 to 4 Li at 1.99–2.34 Å

* * *

Relaxed crystal structures (±0.05 eV per atom)

Li2Mn3O6
Space group P1 (No. 1), 44 atoms in the conventional cell
Cell: a = 5.631 Å, b = 7.112 Å, c = 10.269 Å, α = 95.35 °, β = 92.80 °, γ = 92.00 °
Li ×1 at 0.8761 0.6414 0.2165; neighbours 5 O at 1.95–2.08 Å
Li ×1 at 0.8827 0.6526 0.7098; neighbours 6 O at 1.98–2.44 Å
Li ×1 at 0.8723 0.3607 0.0265; neighbours 5 O at 1.93–2.14 Å
Li ×1 at 0.1305 0.3025 0.3004; neighbours 5 O at 1.95–2.11 Å
Li ×1 at 0.8766 0.3464 0.5409; neighbours 6 O at 1.97–2.41 Å
Li ×1 at 0.1216 0.0166 0.1252; neighbours 5 O at 1.97–2.06 Å
Li ×1 at 0.1193 0.0253 0.6232; neighbours 5 O at 1.96–2.07 Å
Li ×1 at 0.3590 0.0281 0.8582; neighbours 5 O at 1.95–2.24 Å
Mn ×1 at 0.6164 0.9886 0.1239; neighbours 6 O at 1.91–2.50 Å
Mn ×1 at 0.6200 0.9948 0.6192; neighbours 6 O at 1.89–1.93 Å
Mn ×1 at 0.3843 0.6686 0.2180; neighbours 6 O at 1.84–1.98 Å
Mn ×1 at 0.1245 0.6624 0.4558; neighbours 6 O at 1.88–2.21 Å
Mn ×1 at 0.3826 0.6672 0.7139; neighbours 6 O at 1.90–1.96 Å
Mn ×1 at 0.1139 0.6678 0.9573; neighbours 6 O at 1.88–2.24 Å
Mn ×1 at 0.3635 0.3383 0.0331; neighbours 6 O at 1.87–2.32 Å
Mn ×1 at 0.6354 0.3359 0.2952; neighbours 6 O at 1.87–2.38 Å
Mn ×1 at 0.3637 0.3193 0.5398; neighbours 6 O at 1.85–2.38 Å
Mn ×1 at 0.6339 0.3478 0.7952; neighbours 6 O at 1.83–1.99 Å
Mn ×1 at 0.8748 0.9904 0.3810; neighbours 6 O at 1.89–2.19 Å
Mn ×1 at 0.8773 0.0102 0.8761; neighbours 6 O at 1.87–2.25 Å
O ×1 at 0.8551 0.8714 0.0217; neighbours 3 Mn at 1.87–2.17 Å, 1 Li at 1.99 Å
O ×1 at 0.3495 0.8207 0.0710; neighbours 3 Mn at 1.91–1.95 Å, 1 Li at 1.99 Å
O ×1 at 0.6444 0.8224 0.2778; neighbours 3 Mn at 1.84–2.06 Å, 1 Li at 1.95 Å
O ×1 at 0.8622 0.8614 0.5338; neighbours 3 Mn at 1.89–2.21 Å, 2 Li at 1.96–2.44 Å
O ×1 at 0.1418 0.7971 0.3068; neighbours 3 Mn at 1.88–2.19 Å, 1 Li at 1.97 Å
O ×1 at 0.3581 0.8200 0.5705; neighbours 3 Mn at 1.91–1.97 Å, 1 Li at 2.07 Å
O ×1 at 0.6373 0.8486 0.7674; neighbours 3 Mn at 1.92–1.97 Å, 2 Li at 2.06–2.24 Å
O ×1 at 0.1509 0.8071 0.8054; neighbours 3 Mn at 1.90–2.25 Å, 2 Li at 1.95–2.00 Å
O ×1 at 0.1377 0.5154 0.1066; neighbours 2 Li at 1.93–2.08 Å, 3 Mn at 1.95–1.98 Å
O ×1 at 0.5982 0.4992 0.1303; neighbours 3 Mn at 1.90–2.15 Å, 2 Li at 1.96–2.14 Å
O ×1 at 0.3886 0.4967 0.3549; neighbours 4 Mn at 1.92–2.38 Å, 1 Li at 1.99 Å
O ×1 at 0.8951 0.4839 0.3717; neighbours 2 Mn at 1.87–1.90 Å, 3 Li at 2.00–2.08 Å
O ×1 at 0.1489 0.5154 0.6069; neighbours 3 Mn at 1.91–1.98 Å, 2 Li at 1.97–2.09 Å
O ×1 at 0.6074 0.4848 0.6421; neighbours 3 Mn at 1.93–1.97 Å, 2 Li at 1.98–2.10 Å
O ×1 at 0.3983 0.5099 0.8535; neighbours 4 Mn at 1.87–2.32 Å
O ×1 at 0.8827 0.5001 0.8678; neighbours 2 Mn at 1.83–1.88 Å, 2 Li at 1.99–2.03 Å
O ×1 at 0.4029 0.1722 0.1961; neighbours 3 Mn at 1.91–2.14 Å, 2 Li at 1.97–2.11 Å
O ×1 at 0.8567 0.1429 0.2296; neighbours 3 Mn at 1.94–1.98 Å, 2 Li at 1.95–2.06 Å
O ×1 at 0.1073 0.1704 0.4664; neighbours 2 Mn at 1.85–1.92 Å, 3 Li at 1.97–2.03 Å
O ×1 at 0.6094 0.1595 0.4798; neighbours 4 Mn at 1.91–2.38 Å, 1 Li at 2.01 Å
O ×1 at 0.4062 0.1623 0.7043; neighbours 3 Mn at 1.91–2.12 Å, 2 Li at 1.95–1.97 Å
O ×1 at 0.8513 0.1553 0.7216; neighbours 3 Mn at 1.91–1.99 Å, 2 Li at 2.06–2.41 Å
O ×1 at 0.1222 0.1637 0.9651; neighbours 2 Mn at 1.87 Å, 3 Li at 1.99–2.10 Å
O ×1 at 0.6102 0.2024 0.9446; neighbours 2 Li at 1.93–1.97 Å, 4 Mn at 1.93–2.50 Å
Volume 102.2 Å³ per formula unit, formation energy -22.49 eV per formula unit

Cs3Sb5O14
Space group Pbam (No. 55), 88 atoms in the conventional cell
Cell: a = 7.303 Å, b = 25.310 Å, c = 7.304 Å
Cs ×4 at 0.8725 0.1182 0.5000; neighbours 15 O at 2.70–3.93 Å
Cs ×4 at 0.8616 0.2117 0.0000; neighbours 15 O at 3.12–3.90 Å
Cs ×4 at 0.7634 0.4839 0.5000; neighbours 11 O at 2.71–3.70 Å
Sb ×8 at 0.1373 0.6494 0.2577; neighbours 6 O at 1.92–2.10 Å
Sb ×4 at 0.6249 0.2473 0.5000; neighbours 6 O at 1.93–2.00 Å
Sb ×4 at 0.5972 0.0596 0.0000; neighbours 5 O at 1.88–2.18 Å
Sb ×4 at 0.5807 0.4445 0.0000; neighbours 6 O at 1.91–2.15 Å
O ×4 at 0.9190 0.3393 0.0000; neighbours 2 Sb at 1.95 Å, 2 Cs at 3.26–3.48 Å
O ×8 at 0.4650 0.9169 0.2355; neighbours 2 Sb at 1.88–2.10 Å, 3 Cs at 3.25–3.49 Å
O ×4 at 0.8385 0.0886 0.0000; neighbours 2 Sb at 1.91–1.96 Å, 3 Cs at 3.12–3.74 Å
O ×4 at 0.8373 0.3789 0.5000; neighbours 2 Sb at 1.92 Å, 3 Cs at 2.71–3.91 Å
O ×8 at 0.4249 0.8070 0.3100; neighbours 2 Sb at 1.94–1.99 Å, 3 Cs at 3.12–3.66 Å
O ×8 at 0.3221 0.7033 0.2929; neighbours 2 Sb at 1.94–2.00 Å, 3 Cs at 3.16–3.45 Å
O ×4 at 0.5000 0.5000 0.1757; neighbours 2 Sb at 1.99 Å, 4 Cs at 3.08–3.93 Å
O ×4 at 0.6216 0.7248 0.5000; neighbours 2 Sb at 1.93 Å, 3 Cs at 2.70–3.67 Å
O ×4 at 0.6594 0.9843 0.0000; neighbours 3 Sb at 1.96–2.18 Å, 2 Cs at 3.70 Å
O ×8 at 0.8370 0.9018 0.1991; neighbours 2 Sb at 1.91–2.00 Å, 3 Cs at 3.10–3.90 Å
Volume 337.5 Å³ per formula unit, formation energy -39.29 eV per formula unit

MgSm2Ti2Cl2O6
Space group Cm (No. 8), 26 atoms in the conventional cell
Cell: a = 9.630 Å, b = 4.145 Å, c = 10.185 Å, β = 107.39 °
Sm ×2 at 0.8069 0.0000 0.8060; neighbours 4 O at 2.24–2.55 Å, 4 Cl at 2.83–3.12 Å
Sm ×2 at 0.2180 0.0000 0.2085; neighbours 4 O at 2.18–2.71 Å, 4 Cl at 2.99–3.05 Å
Mg ×2 at 0.5801 0.5000 0.6203; neighbours 5 O at 2.00–2.09 Å, 1 Cl at 2.78 Å
Ti ×2 at 0.3600 0.0000 0.5468; neighbours 6 O at 1.90–2.12 Å
Ti ×2 at 0.6396 0.0000 0.4379; neighbours 6 O at 1.84–2.20 Å
Cl ×2 at 0.6144 0.5000 0.9014; neighbours 1 Mg at 2.78 Å, 4 Sm at 2.83–3.12 Å
Cl ×2 at 0.3877 0.5000 0.0996; neighbours 4 Sm at 2.86–3.05 Å
O ×2 at 0.3632 0.5000 0.5772; neighbours 1 Mg at 2.00 Å, 3 Ti at 2.09–2.20 Å, 1 Sm at 2.55 Å
O ×2 at 0.8035 0.5000 0.7225; neighbours 1 Ti at 2.02 Å, 1 Mg at 2.09 Å, 2 Sm at 2.24 Å
O ×2 at 0.6427 0.5000 0.4447; neighbours 3 Ti at 2.04–2.07 Å, 1 Mg at 2.05 Å, 1 Sm at 2.71 Å
O ×2 at 0.5894 0.0000 0.6313; neighbours 2 Mg at 2.08 Å, 2 Ti at 2.12–2.16 Å, 1 Sm at 2.31 Å
O ×2 at 0.1619 0.5000 0.2642; neighbours 1 Ti at 1.84 Å, 2 Sm at 2.26 Å
O ×2 at 0.4156 0.0000 0.3833; neighbours 2 Ti at 1.90–2.06 Å, 1 Sm at 2.18 Å
Volume 194.0 Å³ per formula unit, formation energy -41.20 eV per formula unit

HoMo6S8
Space group R-3 (No. 148), 45 atoms in the conventional cell
Cell: a = 9.003 Å, c = 11.294 Å
Ho ×3 at 0.0000 0.0000 0.0000; neighbours 8 S at 2.69–2.93 Å
Mo ×18 at 0.5121 0.8255 0.2650; neighbours 5 S at 2.40–2.57 Å, 4 Mo at 2.65–2.70 Å
S ×18 at 0.0434 0.7163 0.0836; neighbours 4 Mo at 2.43–2.57 Å, 1 Ho at 2.93 Å
S ×6 at 0.3333 0.6667 0.9048; neighbours 3 Mo at 2.40 Å, 1 Ho at 2.69 Å
Volume 264.3 Å³ per formula unit, formation energy -15.57 eV per formula unit

Sr2SnO4
Space group Cmce (No. 64), 28 atoms in the conventional cell
Cell: a = 5.673 Å, b = 12.498 Å, c = 5.759 Å
Sr ×8 at 0.5000 0.8533 0.9882; neighbours 9 O at 2.40–3.20 Å
Sn ×4 at 0.5000 0.5000 0.0000; neighbours 6 O at 2.03–2.05 Å
O ×8 at 0.5000 0.6627 0.0435; neighbours 1 Sn at 2.05 Å, 5 Sr at 2.40–3.20 Å
O ×8 at 0.2500 0.5155 0.7500; neighbours 2 Sn at 2.03 Å, 4 Sr at 2.64–2.83 Å
Volume 102.1 Å³ per formula unit, formation energy -19.31 eV per formula unit

LaPtSn
Space group P-62m (No. 189), 9 atoms in the conventional cell
Cell: a = 7.602 Å, c = 4.165 Å
La ×3 at 0.4122 0.4122 0.0000; neighbours 5 Pt at 3.10–3.13 Å, 6 Sn at 3.31–3.44 Å, 6 La at 3.97–4.16 Å
Sn ×3 at 0.0000 0.2497 0.5000; neighbours 4 Pt at 2.82–2.90 Å, 2 Sn at 3.29 Å, 6 La at 3.31–3.44 Å
Pt ×2 at 0.3333 0.6667 0.5000; neighbours 3 Sn at 2.90 Å, 6 La at 3.10 Å
Pt ×1 at 0.0000 0.0000 0.0000; neighbours 6 Sn at 2.82 Å, 3 La at 3.13 Å
Volume 69.5 Å³ per formula unit, formation energy -3.36 eV per formula unit

* * *

Crystal structures of LiMn4O8 (±8 kJ/mol)

1) P2_1/c, 134.1 Å³ per formula unit, relative energy 0.0 kJ/mol; a = 9.269 Å, b = 5.684 Å, c = 13.559 Å, β = 131.3 °
   Li: 5 O at 2.09–2.20 Å
   Mn: 6 O at 1.87–1.96 Å
   O: 3 Mn at 1.87–1.96 Å, 0 to 1 Li at 2.09–2.20 Å
2) Cm, 133.2 Å³ per formula unit, relative energy 32.0 kJ/mol; a = 13.379 Å, b = 2.885 Å, c = 9.370 Å, β = 132.6 °
   Li: 2 O at 1.93 Å
   Mn: 6 O at 1.86–1.96 Å
   O: 0 to 1 Li at 1.93 Å, 3 Mn at 1.86–1.96 Å
3) F-43m, 132.1 Å³ per formula unit, relative energy 2.8 kJ/mol; a = 8.084 Å
   Li: 4 O at 1.93 Å
   Mn: 6 O at 1.90–1.93 Å
   O: 3 Mn at 1.90–1.93 Å, 0 to 1 Li at 1.93 Å
4) Pm, 133.7 Å³ per formula unit, relative energy 10.1 kJ/mol; a = 4.873 Å, b = 5.713 Å, c = 5.106 Å, β = 109.8 °
   Li: 4 O at 1.91–1.97 Å
   Mn: 6 O at 1.81–2.20 Å, 0 to 1 Mn at 2.69 Å
   O: 2 to 4 Mn at 1.81–2.20 Å, 0 to 1 Li at 1.91–1.97 Å
5) C2/m, 134.8 Å³ per formula unit, relative energy 38.9 kJ/mol; a = 9.911 Å, b = 5.692 Å, c = 5.668 Å, β = 122.6 °
   Li: 6 O at 2.01–2.10 Å
   Mn: 6 O at 1.88–2.19 Å
   O: 3 Mn at 1.88–2.19 Å, 0 to 1 Li at 2.01–2.10 Å
6) C2/m, 137.3 Å³ per formula unit, relative energy 35.4 kJ/mol; a = 10.077 Å, b = 5.674 Å, c = 5.860 Å, β = 124.9 °
   Li: 6 O at 2.03–2.16 Å
   Mn: 6 O at 1.88–2.13 Å
   O: 3 Mn at 1.88–2.13 Å, 0 to 1 Li at 2.03–2.16 Å